## Crystal structures (computed, ±0.05 eV/atom)

### Ag4Zn5Sn3N6Se13
Space group P1 (No. 1), 62 atoms in the conventional cell
Cell: a = 12.769 Å, b = 12.937 Å, c = 13.214 Å, α = 90.86 °, β = 118.81 °, γ = 118.82 °
Zn: neighbours 0 to 1 N at 1.87–1.93 Å, 2 to 4 Se at 2.40–2.65 Å
Ag: neighbours 3 to 4 Se at 2.53–3.43 Å, 0 to 1 N at 2.21 Å
Sn: neighbours 4 Se at 2.49–2.71 Å
Se: neighbours 0 to 4 Zn at 2.40–2.65 Å, 1 to 2 Ag at 2.53–3.43 Å, 0 to 1 Sn at 2.49–2.71 Å, 0 to 1 N at 1.80–1.83 Å
N: neighbours 0 to 1 N at 1.10 Å, 0 to 1 Se at 1.80–1.83 Å, 0 to 1 Zn at 1.87–1.93 Å, 0 to 1 Ag at 2.21 Å
Volume 793.1 Å³ per formula unit, formation energy -0.128 eV/atom

---

### ZnCu2PO8
Space group P2_1/c (No. 14), 48 atoms in the conventional cell
Cell: a = 6.218 Å, b = 9.117 Å, c = 10.357 Å, β = 95.99 °
Zn ×4 at 0.5810 0.5655 0.7136; neighbours 4 O at 1.94–2.07 Å
Cu ×4 at 0.0286 0.5937 0.6027; neighbours 5 O at 1.80–2.38 Å
Cu ×4 at 0.0138 0.7607 0.8408; neighbours 4 O at 1.81–1.96 Å
P ×4 at 0.5979 0.7225 0.4320; neighbours 4 O at 1.50–1.60 Å
O ×4 at 0.9109 0.5963 0.7548; neighbours 2 Cu at 1.80–1.83 Å, 1 Zn at 2.07 Å
O ×4 at 0.1566 0.7694 0.6812; neighbours 1 O at 1.26 Å, 2 Cu at 1.93–1.96 Å
O ×4 at 0.1226 0.5801 0.4364; neighbours 3 Cu at 1.84–1.88 Å
O ×4 at 0.5217 0.6892 0.5616; neighbours 1 P at 1.50 Å, 1 Zn at 1.94 Å
O ×4 at 0.4672 0.6548 0.8624; neighbours 1 P at 1.52 Å, 1 Zn at 1.94 Å
O ×4 at 0.8428 0.7755 0.4683; neighbours 1 P at 1.60 Å, 2 Cu at 1.81–2.38 Å
O ×4 at 0.3821 0.4089 0.6584; neighbours 1 P at 1.53 Å, 1 Zn at 1.94 Å
O ×4 at 0.2206 0.6230 0.1187; neighbours 1 O at 1.26 Å
Volume 146.0 Å³ per formula unit, formation energy -1.108 eV/atom

---

### Sr4GaCN5
Space group P2_1/c (No. 14), 44 atoms in the conventional cell
Cell: a = 13.437 Å, b = 7.393 Å, c = 7.418 Å, β = 98.28 °
Sr ×4 at 0.5150 0.2482 0.9943; neighbours 6 N at 2.58–3.23 Å
Sr ×4 at 0.8317 0.1549 0.1691; neighbours 7 N at 2.47–3.10 Å
Sr ×4 at 0.6812 0.9770 0.7856; neighbours 6 N at 2.47–3.12 Å
Sr ×4 at 0.8543 0.6782 0.0163; neighbours 8 N at 2.49–3.30 Å
Ga ×4 at 0.3547 0.4850 0.2083; neighbours 3 N at 1.89–1.91 Å
C ×4 at 0.9538 0.4479 0.2971; neighbours 2 N at 1.23 Å
N ×4 at 0.2811 0.3444 0.3579; neighbours 1 Ga at 1.90 Å, 6 Sr at 2.49–3.23 Å
N ×4 at 0.8785 0.4969 0.3613; neighbours 1 C at 1.23 Å, 5 Sr at 2.64–2.93 Å
N ×4 at 0.9769 0.8936 0.2800; neighbours 1 C at 1.23 Å, 5 Sr at 2.63–3.30 Å
N ×4 at 0.4963 0.0041 0.7436; neighbours 1 Ga at 1.89 Å, 5 Sr at 2.47–2.71 Å
N ×4 at 0.7249 0.3581 0.9593; neighbours 1 Ga at 1.91 Å, 6 Sr at 2.47–3.12 Å
Volume 182.3 Å³ per formula unit, formation energy -0.819 eV/atom

---

### Rb3Sb2Br9
Space group P2_1/c (No. 14), 56 atoms in the conventional cell
Cell: a = 13.537 Å, b = 7.524 Å, c = 23.343 Å, β = 124.48 °
Rb ×4 at 0.6924 0.9773 0.7242; neighbours 9 Br at 3.39–4.26 Å
Rb ×4 at 0.3798 0.9832 0.0640; neighbours 9 Br at 3.37–4.08 Å
Rb ×4 at 0.9559 0.0262 0.6054; neighbours 10 Br at 3.44–4.33 Å
Sb ×4 at 0.1760 0.0068 0.8431; neighbours 6 Br at 2.64–2.97 Å
Sb ×4 at 0.6818 0.9956 0.3459; neighbours 6 Br at 2.63–3.01 Å
Br ×4 at 0.7588 0.4211 0.7547; neighbours 2 Sb at 2.92–2.95 Å, 3 Rb at 3.43–4.26 Å
Br ×4 at 0.4035 0.4430 0.0772; neighbours 1 Sb at 2.66 Å, 4 Rb at 3.47–4.33 Å
Br ×4 at 0.9045 0.5668 0.5788; neighbours 1 Sb at 2.64 Å, 3 Rb at 3.43–4.11 Å
Br ×4 at 0.1445 0.6975 0.0580; neighbours 1 Sb at 2.63 Å, 3 Rb at 3.49–3.78 Å
Br ×4 at 0.6297 0.7030 0.5780; neighbours 1 Sb at 2.65 Å, 3 Rb at 3.50–3.65 Å
Br ×4 at 0.8154 0.7047 0.3916; neighbours 1 Sb at 2.65 Å, 3 Rb at 3.54–3.73 Å
Br ×4 at 0.2924 0.7167 0.9137; neighbours 1 Sb at 2.65 Å, 3 Rb at 3.44–3.79 Å
Br ×4 at 0.4776 0.6931 0.7201; neighbours 2 Sb at 2.96–3.01 Å, 3 Rb at 3.37–3.61 Å
Br ×4 at 0.9457 0.6774 0.2442; neighbours 2 Sb at 2.95–2.97 Å, 3 Rb at 3.39–3.71 Å
Volume 490.0 Å³ per formula unit, formation energy -1.271 eV/atom

---

### MgRe2Sb2O12
Space group Pm (No. 6), 17 atoms in the conventional cell
Cell: a = 5.123 Å, b = 7.340 Å, c = 5.244 Å, β = 90.13 °
Mg ×1 at 0.4990 0.0000 0.5687; neighbours 8 O at 2.01–2.42 Å
Re ×2 at 0.5023 0.2553 0.0134; neighbours 6 O at 1.79–1.97 Å
Sb ×2 at 0.0013 0.2551 0.5100; neighbours 6 O at 1.90–2.05 Å
O ×2 at 0.3276 0.2885 0.6818; neighbours 1 Sb at 1.91 Å, 1 Re at 1.97 Å, 1 Mg at 2.37 Å
O ×2 at 0.2072 0.6960 0.1826; neighbours 1 Re at 1.79 Å, 1 Sb at 2.05 Å
O ×2 at 0.6844 0.8167 0.3204; neighbours 1 Re at 1.93 Å, 1 Sb at 1.97 Å, 1 Mg at 2.10 Å
O ×2 at 0.7927 0.1904 0.8130; neighbours 1 Re at 1.88 Å, 1 Sb at 1.97 Å, 1 Mg at 2.42 Å
O ×1 at 0.8802 0.5000 0.5177; neighbours 2 Sb at 1.90 Å
O ×1 at 0.4075 0.0000 0.9667; neighbours 2 Re at 1.95 Å, 1 Mg at 2.14 Å
O ×1 at 0.1216 0.0000 0.4651; neighbours 2 Sb at 1.99 Å, 1 Mg at 2.01 Å
O ×1 at 0.5978 0.5000 0.0144; neighbours 2 Re at 1.86 Å
Volume 197.2 Å³ per formula unit, formation energy -1.636 eV/atom

---

### W3As4O16
Space group P2_1/c (No. 14), 46 atoms in the conventional cell
Cell: a = 8.564 Å, b = 4.816 Å, c = 15.327 Å, β = 98.49 °
As ×4 at 0.8164 0.5150 0.8312; neighbours 3 O at 1.74–1.94 Å
As ×4 at 0.6113 0.9804 0.8930; neighbours 5 O at 1.70–2.01 Å
W ×4 at 0.7792 0.9481 0.1143; neighbours 6 O at 1.70–2.40 Å
W ×2 at 0.5000 0.5000 0.0000; neighbours 6 O at 1.91–2.16 Å
O ×4 at 0.2341 0.8789 0.7742; neighbours 1 As at 1.74 Å, 1 W at 1.92 Å
O ×4 at 0.3089 0.2816 0.5125; neighbours 1 As at 1.79 Å, 2 W at 2.13–2.16 Å
O ×4 at 0.6282 0.7452 0.8124; neighbours 2 As at 1.70–1.94 Å
O ×4 at 0.8659 0.8585 0.6545; neighbours 1 W at 1.73 Å
O ×4 at 0.4769 0.2449 0.3886; neighbours 1 As at 1.75 Å, 2 W at 2.06–2.40 Å
O ×4 at 0.7691 0.2911 0.3910; neighbours 2 As at 1.75–1.81 Å
O ×4 at 0.4162 0.7921 0.9228; neighbours 2 W at 1.91–2.10 Å, 1 As at 2.01 Å
O ×4 at 0.9246 0.1288 0.0753; neighbours 1 W at 1.70 Å
Volume 312.6 Å³ per formula unit, formation energy -1.549 eV/atom

---

### Sb4O9
Space group P2/m (No. 10), 26 atoms in the conventional cell
Cell: a = 9.592 Å, b = 3.745 Å, c = 9.643 Å, β = 91.21 °
Sb ×2 at 0.3393 0.5000 0.9828; neighbours 4 O at 1.94–2.03 Å
Sb ×2 at 0.5167 0.5000 0.3284; neighbours 5 O at 1.94–2.20 Å
Sb ×2 at 0.9796 0.5000 0.8319; neighbours 6 O at 1.91–2.06 Å
Sb ×2 at 0.8375 0.5000 0.5386; neighbours 6 O at 1.90–2.05 Å
O ×2 at 0.2027 0.5000 0.2627; neighbours 2 Sb at 1.96 Å
O ×2 at 0.9832 0.0000 0.1724; neighbours 2 Sb at 1.91 Å
O ×2 at 0.6663 0.0000 0.9658; neighbours 2 Sb at 1.94 Å
O ×2 at 0.8244 0.0000 0.5069; neighbours 2 Sb at 1.90 Å
O ×2 at 0.4700 0.0000 0.2993; neighbours 2 Sb at 1.94 Å
O ×2 at 0.3696 0.5000 0.5008; neighbours 3 Sb at 1.96–2.20 Å
O ×2 at 0.0338 0.5000 0.6263; neighbours 3 Sb at 2.03–2.06 Å
O ×2 at 0.3133 0.5000 0.7827; neighbours 2 Sb at 1.94–1.97 Å
O ×2 at 0.1275 0.5000 0.9893; neighbours 3 Sb at 2.03–2.06 Å
Volume 173.2 Å³ per formula unit, formation energy -1.302 eV/atom

---

### Zn2Mn2Nb2O9
Space group P-3c1 (No. 165), 30 atoms in the conventional cell
Cell: a = 5.224 Å, c = 14.288 Å
Mn ×4 at 0.3333 0.6667 0.0158; neighbours 6 O at 2.13–2.21 Å
Nb ×4 at 0.0000 0.0000 0.6420; neighbours 6 O at 1.88–2.15 Å
Zn ×4 at 0.6667 0.3333 0.7038; neighbours 3 O at 1.99 Å
O ×12 at 0.6894 0.6615 0.5863; neighbours 1 Nb at 1.88 Å, 2 Mn at 2.13–2.21 Å
O ×6 at 0.0000 0.7142 0.7500; neighbours 2 Zn at 1.99 Å, 2 Nb at 2.15 Å
Volume 168.9 Å³ per formula unit, formation energy -2.408 eV/atom